Relaxed crystal structures (computed, from a machine-learned potential, ±1.2 kcal/mol per atom)

NTeIO10
Space group P-1 (No. 2), 26 atoms in the conventional cell
Cell: a = 4.993 Å, b = 8.852 Å, c = 9.513 Å, α = 89.03 °, β = 82.76 °, γ = 80.56 °
Te ×2 at 0.0874 0.5971 0.3747; neighbours 6 O at 1.80–2.10 Å
I ×2 at 0.3426 0.6629 0.7127; neighbours 3 O at 1.76–1.91 Å
N ×2 at 0.8537 0.6647 0.0800; neighbours 1 O at 1.11 Å
O ×2 at 0.2813 0.9729 0.1695; neighbours 1 O at 1.21 Å
O ×2 at 0.1954 0.7417 0.4752; neighbours 1 Te at 1.80 Å
O ×2 at 0.7612 0.5714 0.5027; neighbours 2 Te at 1.95–1.99 Å
O ×2 at 0.4376 0.5285 0.2503; neighbours 1 I at 1.91 Å, 1 Te at 2.00 Å
O ×2 at 0.1561 0.0477 0.2686; neighbours 1 O at 1.21 Å
O ×2 at 0.9303 0.7279 0.2409; neighbours 1 Te at 1.87 Å
O ×2 at 0.2507 0.2323 0.9708; neighbours 1 N at 1.11 Å
O ×2 at 0.7007 0.2571 0.1162; neighbours 1 I at 1.76 Å
O ×2 at 0.9810 0.4181 0.2623; neighbours 1 I at 1.86 Å, 1 Te at 2.10 Å
O ×2 at 0.4088 0.0181 0.5475; neighbours 1 O at 1.21 Å
Volume 205.7 Å³ per formula unit, formation energy -77 kcal/mol

RbMgBr3O6
Space group Cc (No. 9), 44 atoms in the conventional cell
Cell: a = 13.079 Å, b = 5.384 Å, c = 13.985 Å, β = 117.40 °
Rb ×4 at 0.5508 0.2956 0.8025; neighbours 6 O at 2.72–3.75 Å, 1 Br at 3.30 Å
Mg ×4 at 0.5232 0.2560 0.0721; neighbours 6 O at 1.94–2.43 Å
Br ×4 at 0.9486 0.2856 0.9776; neighbours 3 O at 1.65 Å
Br ×4 at 0.7945 0.3445 0.6663; neighbours 1 O at 1.89 Å
Br ×4 at 0.7263 0.7603 0.8283; neighbours 1 O at 1.82 Å, 1 Rb at 3.30 Å
O ×4 at 0.5007 0.0276 0.9403; neighbours 1 Br at 1.66 Å, 1 Mg at 2.12 Å, 1 Rb at 2.72 Å
O ×4 at 0.3711 0.6021 0.5364; neighbours 1 O at 1.46 Å, 1 Mg at 1.97 Å, 1 Rb at 3.75 Å
O ×4 at 0.4919 0.8850 0.1025; neighbours 1 Br at 1.66 Å, 1 Mg at 2.12 Å, 1 Rb at 2.72 Å
O ×4 at 0.5329 0.4443 0.4796; neighbours 1 Br at 1.65 Å, 1 Mg at 2.11 Å, 1 Rb at 2.95 Å
O ×4 at 0.1609 0.8776 0.1948; neighbours 1 Br at 1.82 Å, 1 Mg at 1.94 Å, 1 Rb at 3.07 Å
O ×4 at 0.3979 0.3738 0.1496; neighbours 1 O at 1.46 Å, 1 Br at 1.89 Å, 1 Mg at 2.43 Å, 1 Rb at 2.79 Å
Volume 218.6 Å³ per formula unit, formation energy -179 kcal/mol

K3SnC7O16
Space group P2_1/c (No. 14), 108 atoms in the conventional cell
Cell: a = 8.761 Å, b = 12.745 Å, c = 15.080 Å, β = 117.82 °
K ×4 at 0.7603 0.2969 0.4764; neighbours 9 O at 2.59–3.00 Å
K ×4 at 0.2218 0.2692 0.2547; neighbours 9 O at 2.71–3.21 Å
K ×4 at 0.5327 0.9724 0.3016; neighbours 8 O at 2.66–3.10 Å
Sn ×4 at 0.8889 0.0692 0.2240; neighbours 7 O at 2.06–2.13 Å
C ×4 at 0.0940 0.0087 0.1229; neighbours 2 O at 1.22–1.29 Å, 1 C at 1.54 Å
C ×4 at 0.0003 0.9077 0.1267; neighbours 2 O at 1.22–1.29 Å, 1 C at 1.54 Å
C ×4 at 0.7573 0.2862 0.1996; neighbours 2 O at 1.22–1.29 Å, 1 C at 1.55 Å
C ×4 at 0.6612 0.2247 0.2471; neighbours 2 O at 1.23–1.28 Å, 1 C at 1.55 Å
C ×4 at 0.0444 0.9600 0.4154; neighbours 2 O at 1.22–1.30 Å, 1 C at 1.55 Å
C ×4 at 0.1699 0.0501 0.4248; neighbours 2 O at 1.22–1.30 Å, 1 C at 1.55 Å
C ×4 at 0.5624 0.9985 0.0568; neighbours 2 O at 1.22–1.28 Å, 1 C at 1.54 Å
O ×4 at 0.2860 0.2116 0.0678; neighbours 1 K at 3.21 Å
O ×4 at 0.0441 0.0922 0.1508; neighbours 1 C at 1.29 Å, 1 Sn at 2.13 Å, 2 K at 2.77–3.00 Å
O ×4 at 0.2072 0.0050 0.0973; neighbours 1 C at 1.22 Å, 2 K at 2.94–3.10 Å
O ×4 at 0.5044 0.3693 0.9328; neighbours 3 K at 2.92–3.20 Å
O ×4 at 0.9070 0.9187 0.1714; neighbours 1 C at 1.29 Å, 1 Sn at 2.11 Å, 1 K at 2.71 Å
O ×4 at 0.0219 0.8252 0.0931; neighbours 1 C at 1.22 Å, 1 K at 2.59 Å
O ×4 at 0.8730 0.2322 0.1898; neighbours 1 C at 1.29 Å, 1 Sn at 2.13 Å, 2 K at 2.78–2.92 Å
O ×4 at 0.7224 0.3780 0.1759; neighbours 1 C at 1.22 Å, 1 K at 2.70 Å
O ×4 at 0.7076 0.1288 0.2682; neighbours 1 C at 1.28 Å, 1 Sn at 2.13 Å, 1 K at 2.70 Å
O ×4 at 0.5518 0.2681 0.2639; neighbours 1 C at 1.23 Å, 3 K at 2.76–2.88 Å
O ×4 at 0.8979 0.9626 0.3338; neighbours 1 C at 1.30 Å, 1 Sn at 2.11 Å, 2 K at 2.77–3.01 Å
O ×4 at 0.0860 0.8940 0.4808; neighbours 1 C at 1.22 Å, 1 K at 2.71 Å
O ×4 at 0.1201 0.1079 0.3450; neighbours 1 C at 1.30 Å, 1 Sn at 2.06 Å, 1 K at 2.83 Å
O ×4 at 0.3039 0.0630 0.5015; neighbours 1 C at 1.22 Å, 1 K at 2.66 Å
O ×4 at 0.6751 0.0723 0.0839; neighbours 1 C at 1.28 Å, 1 Sn at 2.07 Å, 1 K at 2.66 Å
O ×4 at 0.5495 0.9320 0.1114; neighbours 1 C at 1.22 Å, 3 K at 2.94–2.99 Å
Volume 372.3 Å³ per formula unit, formation energy -780 kcal/mol

AlZr2N
Space group P6_3/mmc (No. 194), 8 atoms in the conventional cell
Cell: a = 3.225 Å, c = 14.365 Å
Zr ×4 at 0.6667 0.3333 0.5889; neighbours 3 N at 2.26 Å, 3 Al at 2.97 Å
Al ×2 at 0.6667 0.3333 0.2500; neighbours 6 Zr at 2.97 Å
N ×2 at 0.0000 0.0000 0.5000; neighbours 6 Zr at 2.26 Å
Volume 64.7 Å³ per formula unit, formation energy -109 kcal/mol

Relaxed crystal structure (±0.03 eV/atom)

### Li5V3P8O29
Space group P1 (No. 1), 90 atoms in the conventional cell
Cell: a = 9.554 Å, b = 9.558 Å, c = 14.193 Å, α = 88.21 °, β = 87.58 °, γ = 60.46 °
Li: neighbours 3 to 5 O at 1.78–2.41 Å
V: neighbours 6 O at 1.73–2.06 Å
P: neighbours 4 O at 1.46–1.61 Å
O: neighbours 1 to 2 P at 1.46–1.61 Å, 0 to 3 Li at 1.78–2.41 Å, 0 to 1 V at 1.73–2.06 Å
Volume 563.3 Å³ per formula unit, formation energy -2.482 eV/atom